## Crystal structures of ErFe6Ga6 (computed, ±7 meV/atom)

A) Fmmm, 188.7 Å³ per formula unit, energy above the lowest 132 meV/atom
   Er: 8 Ga at 3.00–3.27 Å, 12 Fe at 3.15–3.30 Å
   Ga: 4 Fe at 2.55 Å, 6 Ga at 2.59–2.76 Å, 2 Er at 3.27 Å
   Ga: 6 Fe at 2.52–2.91 Å, 3 Ga at 2.56–2.76 Å, 1 Er at 3.00 Å
   Fe: 4 Fe at 2.47–2.61 Å, 6 Ga at 2.55–2.91 Å, 2 Er at 3.15 Å
   Fe: 6 Fe at 2.49–2.59 Å, 4 Ga at 2.52 Å, 2 Er at 3.30 Å
B) Immm, 182.9 Å³ per formula unit, energy above the lowest 0 meV/atom
   Er: 8 Ga at 2.82–2.97 Å, 12 Fe at 3.24–3.27 Å
   Ga: 6 Fe at 2.59–2.62 Å, 1 Ga at 2.82 Å, 1 Er at 2.82 Å
   Ga: 6 Fe at 2.56–2.59 Å, 3 Ga at 2.69–2.86 Å, 1 Er at 2.97 Å
   Ga: 6 Fe at 2.53–2.59 Å, 2 Ga at 2.86 Å, 2 Er at 2.96 Å
   Fe: 4 Fe at 2.49 Å, 6 Ga at 2.56–2.62 Å, 2 Er at 3.24 Å
   Fe: 4 Fe at 2.49 Å, 6 Ga at 2.53–2.59 Å, 2 Er at 3.27 Å